LaAuSb2 polymorphs (calculated, ±0.6 kcal/mol)

1) P4/nmm, 103.9 Å³ per formula unit, relative energy 33.3 kcal/mol; a = 5.710 Å, c = 6.376 Å; origin choice 2
   La (0.750, 0.750, 0.301): 10 Sb at 3.12–4.10 Å, 4 Au at 3.44 Å, 4 La at 4.77 Å
   Sb (0.750, 0.750, 0.810): 4 Au at 3.10 Å, 6 La at 3.13–4.10 Å
   Sb (0.750, 0.250, 0.500): 4 La at 3.12 Å, 2 Au at 3.19 Å
   Au (0.750, 0.250, 0.000): 6 Sb at 3.10–3.19 Å, 4 La at 3.44 Å
2) P4/nmm, 101.2 Å³ per formula unit, relative energy 0.0 kcal/mol; a = 4.411 Å, c = 10.407 Å; origin choice 2
   La (0.250, 0.250, 0.254): 8 Sb at 3.24–3.38 Å, 4 Au at 3.44 Å, 4 La at 4.41 Å
   Sb (0.250, 0.750, 0.500): 4 Sb at 3.12 Å, 4 La at 3.38 Å
   Sb (0.250, 0.250, 0.830): 4 Au at 2.83 Å, 4 La at 3.24 Å
   Au (0.250, 0.750, 0.000): 4 Sb at 2.83 Å, 4 Au at 3.12 Å, 4 La at 3.44 Å


LaAu3 polymorphs

1) Fm-3m, 85.8 Å³ per formula unit, energy above the lowest 3.2 kcal/mol; a = 7.002 Å
   La (0.000, 0.000, 0.000): 14 Au at 3.03–3.50 Å, 12 La at 4.95 Å
   Au (0.250, 0.250, 0.250): 4 Au at 3.03 Å, 4 La at 3.03 Å
   Au (0.500, 0.000, 0.000): 8 Au at 3.03 Å, 6 La at 3.50 Å

2) P6_3/mmc, 86.8 Å³ per formula unit, energy above the lowest 0.0 kcal/mol; a = 6.516 Å, c = 4.721 Å
   La (0.667, 0.333, 0.250): 12 Au at 3.15–3.26 Å, 8 La at 4.44–4.72 Å
   Au (0.149, 0.851, 0.250): 6 Au at 2.90–2.92 Å, 4 La at 3.15–3.26 Å


Relaxed crystal structure (±1.2 kcal/mol per atom)

### LaAu3H6C6N6O3
Space group P6_3/mcm (No. 193), 50 atoms in the conventional cell
Cell: a = 6.557 Å, c = 18.927 Å
La ×2 at 0.0000 0.0000 0.7500; neighbours 3 O at 2.50 Å, 6 N at 2.66 Å
H ×12 at 0.0000 0.5301 0.7909; neighbours 1 O at 0.97 Å
Au ×6 at 0.5000 0.0000 0.5000; neighbours 2 C at 1.98 Å, 4 Au at 3.28 Å
C ×12 at 0.3605 0.0000 0.5931; neighbours 1 N at 1.16 Å, 1 Au at 1.98 Å
N ×12 at 0.2768 0.0000 0.6473; neighbours 1 C at 1.16 Å, 1 La at 2.66 Å
O ×6 at 0.0000 0.6186 0.7500; neighbours 2 H at 0.97 Å, 1 La at 2.50 Å
Volume 352.3 Å³ per formula unit, formation energy -231 kcal/mol
Same arrangement of atoms: Ag3TbH6C6N6O3


Relaxed crystal structures (±0.05 eV/atom)

LaAuO2
Space group R-3m (No. 166), 12 atoms in the conventional cell
Cell: a = 3.859 Å, c = 17.803 Å
La ×3 at 0.6667 0.3333 0.3333; neighbours 6 O at 2.43 Å
Au ×3 at 0.3333 0.6667 0.1667; neighbours 2 O at 2.00 Å
O ×6 at 0.3333 0.6667 0.2788; neighbours 1 Au at 2.00 Å, 3 La at 2.43 Å
Volume 76.5 Å³ per formula unit, formation energy -2.318 eV/atom

---

Fe4OF7
Space group Cm (No. 8), 24 atoms in the conventional cell
Cell: a = 6.571 Å, b = 6.675 Å, c = 6.398 Å, β = 90.40 °
Fe ×2 at 0.4909 0.5000 0.7427; neighbours 5 F at 2.00–2.22 Å, 1 O at 2.01 Å
Fe ×2 at 0.4838 0.5000 0.2677; neighbours 1 O at 1.81 Å, 5 F at 1.97–2.09 Å
Fe ×2 at 0.0214 0.5000 0.4983; neighbours 1 O at 1.91 Å, 5 F at 2.04–2.14 Å
Fe ×2 at 0.9905 0.5000 0.9999; neighbours 6 F at 2.01–2.07 Å
O ×2 at 0.3116 0.5000 0.4864; neighbours 3 Fe at 1.81–2.01 Å
F ×2 at 0.3001 0.5000 0.0137; neighbours 3 Fe at 2.02–2.15 Å
F ×4 at 0.0003 0.7004 0.7545; neighbours 3 Fe at 2.00–2.12 Å
F ×4 at 0.0021 0.7057 0.2426; neighbours 3 Fe at 1.97–2.14 Å
F ×2 at 0.7112 0.5000 0.4814; neighbours 3 Fe at 2.02–2.22 Å
F ×2 at 0.6857 0.5000 0.0158; neighbours 3 Fe at 2.01–2.16 Å
Volume 140.3 Å³ per formula unit, formation energy -2.342 eV/atom

---

Co2HPO5
Space group Pnnm (No. 58), 36 atoms in the conventional cell
Cell: a = 8.015 Å, b = 8.320 Å, c = 5.941 Å
Co ×4 at 0.8602 0.8688 0.5000; neighbours 5 O at 2.00–2.04 Å
Co ×4 at 0.0000 0.5000 0.2547; neighbours 6 O at 2.02–2.24 Å
P ×4 at 0.7475 0.7418 0.0000; neighbours 4 O at 1.54 Å
H ×4 at 0.7723 0.5821 0.5000; neighbours 1 O at 0.96 Å
O ×4 at 0.6094 0.6128 0.0000; neighbours 1 P at 1.54 Å, 2 Co at 2.00–2.04 Å
O ×4 at 0.9143 0.6494 0.0000; neighbours 1 P at 1.54 Å, 2 Co at 2.08 Å
O ×8 at 0.7302 0.8496 0.2093; neighbours 1 P at 1.54 Å, 2 Co at 2.02–2.24 Å
O ×4 at 0.8839 0.6254 0.5000; neighbours 1 H at 0.96 Å, 3 Co at 2.02 Å
Volume 99.0 Å³ per formula unit, formation energy -1.839 eV/atom

---

MgNd2S4
Space group I-42d (No. 122), 28 atoms in the conventional cell
Cell: a = 8.217 Å, c = 8.697 Å
Nd ×8 at 0.1287 0.2500 0.1250; neighbours 8 S at 2.75–3.11 Å
Mg ×4 at 0.5000 0.5000 0.0000; neighbours 4 S at 2.61 Å
S ×16 at 0.0694 0.1964 0.8072; neighbours 1 Mg at 2.61 Å, 4 Nd at 2.75–3.11 Å
Volume 146.8 Å³ per formula unit, formation energy -2.140 eV/atom

---

I2
Space group Immm (No. 71), 2 atoms in the conventional cell
Cell: a = 2.949 Å, b = 3.647 Å, c = 7.089 Å
I ×2 at 0.0000 0.0000 0.0000; neighbours 2 I at 2.95 Å
Volume 76.3 Å³ per formula unit, formation energy 0.125 eV/atom

---

VF4
Space group P2_1/c (No. 14), 20 atoms in the conventional cell
Cell: a = 7.153 Å, b = 4.825 Å, c = 7.267 Å, β = 103.45 °
V ×4 at 0.2056 0.2516 0.8153; neighbours 6 F at 1.70–1.97 Å
F ×4 at 0.0406 0.9357 0.7110; neighbours 2 V at 1.94–1.97 Å
F ×4 at 0.1925 0.3757 0.5608; neighbours 2 V at 1.91–1.93 Å
F ×4 at 0.3049 0.5571 0.9115; neighbours 1 V at 1.71 Å
F ×4 at 0.3971 0.0484 0.8076; neighbours 1 V at 1.70 Å
Volume 61.0 Å³ per formula unit, formation energy -2.860 eV/atom


MgLaAu2 polymorphs (±7 meV/atom)

A) R-3m, 90.8 Å³ per formula unit, relative energy 0 meV/atom
   La: 8 Au at 3.10–3.18 Å, 6 Mg at 3.61 Å, 6 La at 4.69 Å
   Mg: 6 Au at 2.80 Å, 6 La at 3.61 Å
   Au: 3 Mg at 2.80 Å, 3 Au at 3.05 Å, 4 La at 3.10–3.18 Å

B) Fm-3m, 89.7 Å³ per formula unit, relative energy 51 meV/atom
   La: 8 Au at 3.08 Å, 6 Mg at 3.55 Å, 12 La at 5.02 Å
   Mg: 8 Au at 3.08 Å, 6 La at 3.55 Å
   Au: 4 La at 3.08 Å, 4 Mg at 3.08 Å


Relaxed crystal structures (±0.05 eV/atom)

LiPdAu2
Space group Fm-3m (No. 225), 16 atoms in the conventional cell
Cell: a = 6.251 Å
Li ×4 at 0.0000 0.5000 0.5000; neighbours 8 Au at 2.71 Å, 6 Pd at 3.13 Å
Pd ×4 at 0.0000 0.0000 0.5000; neighbours 8 Au at 2.71 Å, 6 Li at 3.13 Å
Au ×8 at 0.7500 0.7500 0.2500; neighbours 4 Li at 2.71 Å, 4 Pd at 2.71 Å, 6 Au at 3.13 Å
Volume 61.1 Å³ per formula unit, formation energy -0.271 eV/atom

LiPmAu2
Space group Fm-3m (No. 225), 16 atoms in the conventional cell
Cell: a = 6.906 Å
Li ×4 at 0.5000 0.5000 0.5000; neighbours 8 Au at 2.99 Å, 6 Pm at 3.45 Å
Pm ×4 at 0.5000 0.5000 0.0000; neighbours 8 Au at 2.99 Å, 6 Li at 3.45 Å, 12 Pm at 4.88 Å
Au ×8 at 0.2500 0.7500 0.2500; neighbours 4 Pm at 2.99 Å, 4 Li at 2.99 Å
Volume 82.3 Å³ per formula unit, formation energy -0.580 eV/atom


Isostructural LiAu2E, E = Al, Ga and In, Fm-3m (No. 225) (±5 kJ/mol per atom)

| compound | a (Å) | volume per formula unit (Å³) | E–Au distance (Å) | formation energy from the elements (kJ/mol) |
| --- | --- | --- | --- | --- |
| LiAu2Al | 6.186 | 59.2 | 2.68 | -190 |
| LiAu2Ga | 6.209 | 59.8 | 2.69 | -151 |
| LiAu2In | 6.440 | 66.8 | 2.79 | -149 |


Li2MgAu polymorphs (±7 meV/atom)

a) F-43m, 65.1 Å³ per formula unit, energy above the lowest 0 meV/atom
   Li: 4 Li at 2.76 Å, 4 Mg at 2.76 Å, 6 Au at 3.19 Å
   Li: 4 Li at 2.76 Å, 4 Au at 2.76 Å, 6 Mg at 3.19 Å
   Mg: 10 Li at 2.76–3.19 Å, 4 Au at 2.76 Å
   Au: 10 Li at 2.76–3.19 Å, 4 Mg at 2.76 Å
b) I4/mmm, 64.9 Å³ per formula unit, energy above the lowest 41 meV/atom
   Li: 4 Li at 2.81 Å, 4 Au at 2.86 Å, 4 Mg at 2.86 Å
   Mg: 4 Au at 2.81 Å, 8 Li at 2.86 Å
   Au: 4 Mg at 2.81 Å, 8 Li at 2.86 Å